# Crystal structures (calculated, machine-learned potential, ±0.03 eV/atom)

### NbPO5
Space group P2_1/c (No. 14), 56 atoms in the conventional cell
Cell: a = 13.015 Å, b = 5.256 Å, c = 13.139 Å, β = 119.99 °
Nb ×4 at 0.0625 0.7622 0.1983
Nb ×4 at 0.5622 0.7381 0.8643
P ×4 at 0.3459 0.7331 0.4375
P ×4 at 0.1544 0.2316 0.5910
O ×4 at 0.2141 0.7484 0.3451
O ×4 at 0.9179 0.7686 0.0421
O ×4 at 0.0089 0.4537 0.2365
O ×4 at 0.1365 0.5337 0.1241
O ×4 at 0.1189 0.0664 0.1509
O ×4 at 0.7147 0.7723 0.8705
O ×4 at 0.4175 0.7090 0.8767
O ×4 at 0.4972 0.5407 0.7296
O ×4 at 0.6265 0.9687 0.0097
O ×4 at 0.6274 0.4353 0.9694
Volume 97.3 Å³ per formula unit, formation energy -2.709 eV/atom

### Rb3Nb5P2O19
Space group Cc (No. 9), 348 atoms in the conventional cell
Cell: a = 22.449 Å, b = 12.974 Å, c = 19.363 Å, β = 112.52 °
Rb: neighbours 11 to 13 O at 2.85–3.75 Å
Nb: neighbours 6 O at 1.81–2.20 Å
P: neighbours 4 O at 1.51–1.54 Å
O: neighbours 1 to 2 Nb at 1.81–2.20 Å, 0 to 3 Rb at 2.85–3.75 Å, 0 to 1 P at 1.51–1.54 Å
Volume 434.2 Å³ per formula unit, formation energy -2.769 eV/atom